## Crystal structures (computed, from a machine-learned potential, ±5 kJ/mol per atom)

### Cu2Pb3Bi8Se3S13
Space group Cm (No. 8), 58 atoms in the conventional cell
Cell: a = 26.615 Å, b = 4.013 Å, c = 16.773 Å, β = 126.38 °
Cu ×2 at 0.9491 0.0000 0.5099; neighbours 4 S at 2.28–2.44 Å
Cu ×2 at 0.0508 0.0000 0.4920; neighbours 4 S at 2.28–2.44 Å
Bi ×2 at 0.1886 0.5000 0.5206; neighbours 4 S at 2.57–3.33 Å, 2 Se at 2.83 Å
Bi ×2 at 0.8111 0.5000 0.4795; neighbours 4 S at 2.57–3.35 Å, 2 Se at 2.83 Å
Bi ×2 at 0.3509 0.0000 0.7688; neighbours 5 S at 2.71–2.96 Å, 1 Se at 2.98 Å
Bi ×2 at 0.6490 0.0000 0.2303; neighbours 4 S at 2.71–2.97 Å, 2 Se at 2.88–2.98 Å
Bi ×2 at 0.1775 0.0000 0.9777; neighbours 6 S at 2.65–3.00 Å
Bi ×2 at 0.8246 0.0000 0.0241; neighbours 6 S at 2.64–3.03 Å
Bi ×2 at 0.1421 0.5000 0.7329; neighbours 5 S at 2.63–3.08 Å, 2 Se at 3.45 Å
Bi ×2 at 0.8578 0.5000 0.2691; neighbours 5 S at 2.63–3.08 Å, 2 Se at 3.43 Å
Pb ×2 at 0.0009 0.0000 0.9943; neighbours 4 S at 2.90–2.96 Å, 2 Se at 2.98 Å
Pb ×2 at 0.9718 0.0000 0.7228; neighbours 8 S at 2.83–3.44 Å
Pb ×2 at 0.0277 0.0000 0.2797; neighbours 6 S at 2.83–3.42 Å, 2 Se at 2.98 Å
Se ×2 at 0.0171 0.5000 0.1391; neighbours 1 Bi at 2.88 Å, 4 Pb at 2.98 Å
Se ×2 at 0.2125 0.0000 0.6582; neighbours 5 Bi at 2.83–3.45 Å
Se ×2 at 0.7873 0.0000 0.3420; neighbours 5 Bi at 2.83–3.43 Å
S ×2 at 0.9280 0.5000 0.5546; neighbours 2 Cu at 2.32 Å, 1 Bi at 2.57 Å, 2 Pb at 3.07 Å
S ×2 at 0.0719 0.5000 0.4471; neighbours 2 Cu at 2.33 Å, 1 Bi at 2.57 Å, 2 Pb at 3.06 Å
S ×2 at 0.0616 0.0000 0.6375; neighbours 2 Cu at 2.28–2.44 Å, 2 Bi at 2.67 Å, 1 Pb at 3.44 Å
S ×2 at 0.9384 0.0000 0.3645; neighbours 2 Cu at 2.28–2.44 Å, 2 Bi at 2.67 Å, 1 Pb at 3.42 Å
S ×2 at 0.8418 0.0000 0.6308; neighbours 1 Pb at 2.83 Å, 5 Bi at 2.95–3.33 Å
S ×2 at 0.1571 0.0000 0.3680; neighbours 1 Pb at 2.83 Å, 5 Bi at 2.96–3.35 Å
S ×2 at 0.1023 0.5000 0.8436; neighbours 3 Bi at 2.63–2.78 Å, 2 Pb at 3.44 Å
S ×2 at 0.8983 0.5000 0.1594; neighbours 3 Bi at 2.63–2.78 Å, 2 Pb at 3.42 Å
S ×2 at 0.3653 0.5000 0.8893; neighbours 3 Bi at 2.71–3.03 Å, 1 Pb at 2.93 Å
S ×2 at 0.6388 0.5000 0.1132; neighbours 3 Bi at 2.71–3.00 Å, 1 Pb at 2.96 Å
S ×2 at 0.2357 0.0000 0.8932; neighbours 5 Bi at 2.65–3.08 Å
S ×2 at 0.7662 0.0000 0.1078; neighbours 5 Bi at 2.64–3.08 Å
S ×2 at 0.9763 0.5000 0.8499; neighbours 1 Bi at 2.76 Å, 4 Pb at 2.88–2.90 Å
Volume 721.1 Å³ per formula unit, formation energy -955 kJ/mol

### Ca5Si3
Space group I4/mcm (No. 140), 32 atoms in the conventional cell
Cell: a = 7.614 Å, c = 14.726 Å
Ca ×16 at 0.3207 0.1793 0.3598; neighbours 5 Si at 3.04–3.23 Å, 11 Ca at 3.48–4.23 Å
Ca ×4 at 0.0000 0.0000 0.0000; neighbours 4 Si at 3.07 Å, 8 Ca at 3.48 Å
Si ×8 at 0.1134 0.6134 0.0000; neighbours 1 Si at 2.44 Å, 8 Ca at 3.04–3.08 Å
Si ×4 at 0.0000 0.0000 0.2500; neighbours 8 Ca at 3.23 Å
Volume 213.4 Å³ per formula unit, formation energy -380 kJ/mol
Same arrangement of atoms: Sr5Si3

### Tl3ScF6
Space group P4/mnc (No. 128), 20 atoms in the conventional cell
Cell: a = 6.335 Å, c = 9.365 Å
Sc ×2 at 0.0000 0.0000 0.0000; neighbours 6 F at 2.01 Å
Tl ×4 at 0.0000 0.5000 0.2500; neighbours 4 F at 2.81 Å
Tl ×2 at 0.0000 0.0000 0.5000; neighbours 6 F at 2.67–2.70 Å
F ×8 at 0.1282 0.2908 0.0000; neighbours 1 Sc at 2.01 Å, 3 Tl at 2.70–2.81 Å
F ×4 at 0.0000 0.0000 0.2153; neighbours 1 Sc at 2.02 Å, 1 Tl at 2.67 Å
Volume 187.9 Å³ per formula unit, formation energy -2649 kJ/mol